# LaLGe3, L = Co, Rh and Ir, space group I4mm (No. 107) (computed, from a machine-learned potential, ±5 kJ/mol per atom)

compound	a (Å)	c (Å)	volume per formula unit (Å³)	L–Ge distance (Å)	formation energy (kJ/mol)
LaCoGe3	4.321	9.849	91.9	2.30	-315
LaRhGe3	4.401	10.009	96.9	2.39	-388
LaIrGe3	4.414	10.025	97.6	2.39	-368

* * *

# LaT2Ge2, T = Ni, Pd and Pt, space group I4/mmm (No. 139) (±0.05 eV/atom)

- LaNi2Ge2: a 4.160 Å, c 9.926 Å, volume per formula unit 85.9 Å³, energy of formation -0.764 eV/atom
- LaPd2Ge2: a 4.320 Å, c 10.129 Å, volume per formula unit 94.5 Å³, energy of formation -0.924 eV/atom
- LaPt2Ge2: a 4.338 Å, c 10.123 Å, volume per formula unit 95.3 Å³, energy of formation -0.896 eV/atom

* * *

# Crystal structure (±1.2 kcal/mol per atom)

LaCu2Ge2
Space group I4/mmm (No. 139), 10 atoms in the conventional cell
Cell: a = 4.191 Å, c = 10.152 Å
La ×2 at 0.0000 0.0000 0.0000
Cu ×4 at 0.0000 0.5000 0.7500
Ge ×4 at 0.0000 0.0000 0.6243
Volume 89.2 Å³ per formula unit, formation energy −73 kcal/mol